## Crystal structures (computed, ±1.2 kcal/mol per atom)

CaMg2
Space group P6_3/mmc (No. 194), 12 atoms in the conventional cell
Cell: a = 6.221 Å, c = 10.091 Å
Ca ×4 at 0.3333 0.6667 0.4377
Mg ×6 at 0.1686 0.3373 0.7500
Mg ×2 at 0.0000 0.0000 0.0000
Volume 84.5 Å³ per formula unit, formation energy -8 kcal/mol
Same arrangement of atoms: YCu2, Be2Fe, CsNa2, ErRe2

---

LiPd2Sb
Space group Fm-3m (No. 225), 16 atoms in the conventional cell
Cell: a = 6.254 Å
Li ×4 at 0.5000 0.5000 0.5000
Sb ×4 at 0.5000 0.5000 0.0000
Pd ×8 at 0.7500 0.2500 0.7500
Volume 61.1 Å³ per formula unit, formation energy -61 kcal/mol
Same arrangement of atoms: CrCo2Al, Er2CoIr, MgRh2Sn, MnTc2Si

* * *

## Crystal structures (±0.03 eV per atom)

CaTmMn2O6
Space group Pmn2_1 (No. 31), 20 atoms in the conventional cell
Cell: a = 7.425 Å, b = 5.433 Å, c = 5.231 Å
Ca ×2; neighbours 9 O at 2.29–3.01 Å
Tm ×2; neighbours 9 O at 2.22–3.10 Å
Mn ×4; neighbours 6 O at 1.91–1.96 Å
O ×2; neighbours 2 Mn at 1.93 Å, 2 Tm at 2.22–3.10 Å, 1 Ca at 2.38 Å
O ×2; neighbours 2 Mn at 1.91 Å, 1 Tm at 2.26 Å, 2 Ca at 2.29–3.01 Å
O ×4; neighbours 2 Mn at 1.95–1.96 Å, 1 Ca at 2.33 Å, 2 Tm at 2.42–2.60 Å
O ×4; neighbours 2 Mn at 1.95 Å, 1 Tm at 2.26 Å, 2 Ca at 2.54–2.59 Å
Volume 105.5 Å³ per formula unit, formation energy −28.08 eV per formula unit

CaMn3V4O12
Space group Cm (No. 8), 40 atoms in the conventional cell
Cell: a = 10.335 Å, b = 7.510 Å, c = 7.307 Å, β = 134.67 °
Ca ×2; neighbours 12 O at 2.53–2.72 Å
Mn ×2; neighbours 4 O at 1.92 Å
Mn ×2; neighbours 6 O at 2.11–2.37 Å
Mn ×2; neighbours 6 O at 2.10–2.38 Å
V ×4; neighbours 6 O at 1.84–2.01 Å
V ×4; neighbours 6 O at 1.82–2.04 Å
O ×4; neighbours 2 V at 1.93–1.96 Å, 2 Mn at 2.10–2.37 Å, 1 Ca at 2.72 Å
O ×4; neighbours 2 V at 1.82–1.97 Å, 1 Mn at 2.11 Å, 1 Ca at 2.62 Å
O ×2; neighbours 2 Mn at 1.93–2.36 Å, 2 V at 2.01 Å, 1 Ca at 2.71 Å
O ×2; neighbours 1 Mn at 1.93 Å, 2 V at 1.96 Å, 1 Ca at 2.58 Å
O ×2; neighbours 2 Mn at 1.93–2.38 Å, 2 V at 2.04 Å, 1 Ca at 2.65 Å
O ×2; neighbours 1 Mn at 1.92 Å, 2 V at 1.97 Å, 1 Ca at 2.61 Å
O ×4; neighbours 2 V at 1.84–1.98 Å, 1 Mn at 2.11 Å, 1 Ca at 2.54 Å
O ×4; neighbours 2 V at 1.90–1.94 Å, 1 Mn at 2.11 Å, 1 Ca at 2.53 Å
Volume 201.7 Å³ per formula unit, formation energy −49.82 eV per formula unit

CaMnWO6
Space group Pc (No. 7), 18 atoms in the conventional cell
Cell: a = 5.227 Å, b = 5.291 Å, c = 9.093 Å, β = 125.10 °
Ca ×2; neighbours 12 O at 2.34–3.13 Å
Mn ×2; neighbours 6 O at 1.84–1.91 Å
W ×2; neighbours 6 O at 1.85–1.96 Å
O ×2; neighbours 1 W at 1.85 Å, 1 Mn at 1.91 Å, 2 Ca at 2.35–3.13 Å
O ×2; neighbours 1 Mn at 1.84 Å, 1 W at 1.96 Å, 2 Ca at 2.52–2.58 Å
O ×2; neighbours 1 W at 1.88 Å, 1 Mn at 1.88 Å, 2 Ca at 2.35–3.13 Å
O ×2; neighbours 1 Mn at 1.88 Å, 1 W at 1.92 Å, 2 Ca at 2.54 Å
O ×2; neighbours 1 Mn at 1.87 Å, 1 W at 1.91 Å, 2 Ca at 2.34–2.91 Å
O ×2; neighbours 1 Mn at 1.88 Å, 1 W at 1.89 Å, 2 Ca at 2.42–2.91 Å
Volume 102.9 Å³ per formula unit, formation energy −21.02 eV per formula unit

* * *

## Crystal structures (±0.03 eV/atom)

### CaMn4O8
Space group P1 (No. 1), 52 atoms in the conventional cell
Cell: a = 6.072 Å, b = 10.082 Å, c = 10.304 Å, α = 74.47 °, β = 86.68 °, γ = 88.04 °
Ca ×1 at 0.6747 0.4553 0.4736; neighbours 6 O at 2.21–2.52 Å
Ca ×1 at 0.2577 0.4309 0.9216; neighbours 5 O at 2.11–2.64 Å
Ca ×1 at 0.1396 0.9600 0.4743; neighbours 6 O at 2.24–2.46 Å
Ca ×1 at 0.7895 0.8988 0.9484; neighbours 5 O at 2.12–2.52 Å
Mn ×1 at 0.7365 0.2365 0.0085; neighbours 6 O at 1.88–1.94 Å
Mn ×1 at 0.2613 0.2617 0.4914; neighbours 5 O at 1.88–2.52 Å, 1 Mn at 2.80 Å
Mn ×1 at 0.2547 0.7661 0.9970; neighbours 6 O at 1.86–1.98 Å
Mn ×1 at 0.7149 0.7627 0.4958; neighbours 5 O at 1.88–2.48 Å, 1 Mn at 2.75 Å
Mn ×1 at 0.6715 0.0199 0.2519; neighbours 6 O at 1.84–1.96 Å, 1 Mn at 2.77 Å
Mn ×1 at 0.3353 0.9850 0.7430; neighbours 6 O at 1.82–1.96 Å, 1 Mn at 2.79 Å
Mn ×1 at 0.2006 0.5261 0.2390; neighbours 6 O at 1.92–2.34 Å
Mn ×1 at 0.8052 0.4762 0.7661; neighbours 6 O at 1.80–2.05 Å
Mn ×1 at 0.4588 0.2706 0.2371; neighbours 6 O at 1.87–1.97 Å, 2 Mn at 2.77–2.80 Å
Mn ×1 at 0.0466 0.2145 0.7613; neighbours 6 O at 1.90–2.45 Å
Mn ×1 at 0.9448 0.7794 0.2348; neighbours 6 O at 1.89–2.29 Å
Mn ×1 at 0.5550 0.7220 0.7583; neighbours 6 O at 1.87–2.31 Å, 1 Mn at 2.75 Å
Mn ×1 at 0.9520 0.2724 0.2453; neighbours 6 O at 1.92–2.27 Å
Mn ×1 at 0.5556 0.2200 0.7532; neighbours 6 O at 1.82–1.98 Å, 1 Mn at 2.79 Å
Mn ×1 at 0.4341 0.7781 0.2427; neighbours 6 O at 1.87–1.94 Å
Mn ×1 at 0.0601 0.7230 0.7526; neighbours 6 O at 1.88–2.33 Å
O ×1 at 0.4967 0.1479 0.1243; neighbours 3 Mn at 1.91 Å
O ×1 at 0.1294 0.1108 0.6270; neighbours 3 Mn at 1.93–1.98 Å, 1 Ca at 2.46 Å
O ×1 at 0.9951 0.6953 0.0916; neighbours 3 Mn at 1.86–2.34 Å, 1 Ca at 2.52 Å
O ×1 at 0.6221 0.6002 0.6372; neighbours 3 Mn at 1.94–1.99 Å, 1 Ca at 2.51 Å
O ×1 at 0.9116 0.1301 0.1447; neighbours 3 Mn at 1.88–2.01 Å
O ×1 at 0.5744 0.0860 0.6647; neighbours 2 Mn at 1.82 Å
O ×1 at 0.4264 0.6525 0.1307; neighbours 3 Mn at 1.88–1.98 Å
O ×1 at 0.0612 0.5574 0.6990; neighbours 2 Mn at 1.80–1.89 Å, 1 Ca at 2.64 Å
O ×1 at 0.7089 0.3548 0.1295; neighbours 3 Mn at 1.91–1.97 Å
O ×1 at 0.3663 0.3311 0.6278; neighbours 3 Mn at 1.88–2.45 Å, 1 Ca at 2.52 Å
O ×1 at 0.2499 0.8817 0.1115; neighbours 3 Mn at 1.87–2.29 Å
O ×1 at 0.8575 0.8221 0.6270; neighbours 3 Mn at 1.88–2.31 Å, 1 Ca at 2.45 Å
O ×1 at 0.6548 0.1491 0.3488; neighbours 3 Mn at 1.84–2.27 Å
O ×1 at 0.3019 0.1220 0.8442; neighbours 3 Mn at 1.91–1.94 Å
O ×1 at 0.1816 0.6744 0.3311; neighbours 3 Mn at 1.92–1.97 Å
O ×1 at 0.7596 0.6050 0.8639; neighbours 3 Mn at 1.85–2.29 Å
O ×1 at 0.9771 0.4074 0.3444; neighbours 3 Mn at 1.92–2.52 Å, 1 Ca at 2.32 Å
O ×1 at 0.5679 0.3500 0.8642; neighbours 3 Mn at 1.94–2.00 Å, 1 Ca at 2.14 Å
O ×1 at 0.4420 0.9066 0.3472; neighbours 3 Mn at 1.89–2.48 Å, 1 Ca at 2.33 Å
O ×1 at 0.0946 0.8768 0.8406; neighbours 3 Mn at 1.92–2.02 Å, 1 Ca at 2.14 Å
O ×1 at 0.4356 0.3820 0.3564; neighbours 3 Mn at 1.87–2.17 Å, 1 Ca at 2.21 Å
O ×1 at 0.9687 0.3290 0.8894; neighbours 3 Mn at 1.91–2.00 Å, 1 Ca at 2.15 Å
O ×1 at 0.8808 0.8948 0.3584; neighbours 3 Mn at 1.93–1.96 Å, 1 Ca at 2.24 Å
O ×1 at 0.4947 0.8520 0.8700; neighbours 3 Mn at 1.89–1.98 Å, 1 Ca at 2.12 Å
O ×1 at 0.2392 0.3887 0.1410; neighbours 3 Mn at 1.89–2.19 Å, 1 Ca at 2.18 Å
O ×1 at 0.8179 0.3259 0.6657; neighbours 3 Mn at 1.90–2.05 Å, 1 Ca at 2.26 Å
O ×1 at 0.6890 0.8822 0.1551; neighbours 3 Mn at 1.91–1.94 Å, 1 Ca at 2.14 Å
O ×1 at 0.3625 0.8495 0.6426; neighbours 3 Mn at 1.92–2.33 Å, 1 Ca at 2.28 Å
O ×1 at 0.2028 0.1786 0.3473; neighbours 3 Mn at 1.94–1.97 Å, 1 Ca at 2.27 Å
O ×1 at 0.7552 0.1238 0.8876; neighbours 3 Mn at 1.89–2.21 Å, 1 Ca at 2.19 Å
O ×1 at 0.6558 0.6755 0.3601; neighbours 3 Mn at 1.90–2.23 Å, 1 Ca at 2.22 Å
O ×1 at 0.2699 0.6475 0.8812; neighbours 3 Mn at 1.88–2.12 Å, 1 Ca at 2.11 Å
Volume 151.7 Å³ per formula unit, formation energy -2.104 eV/atom

### CaMnO2
Space group R-3m (No. 166), 12 atoms in the conventional cell
Cell: a = 3.267 Å, c = 15.768 Å
Ca ×3 at 0.3333 0.6667 0.1667; neighbours 6 O at 2.34 Å
Mn ×3 at 0.0000 0.0000 0.0000; neighbours 6 O at 2.26 Å
O ×6 at 0.0000 0.0000 0.2546; neighbours 3 Mn at 2.26 Å, 3 Ca at 2.34 Å
Volume 48.6 Å³ per formula unit, formation energy -2.654 eV/atom

### CaMn2O4
Space group P1 (No. 1), 28 atoms in the conventional cell
Cell: a = 6.137 Å, b = 6.268 Å, c = 10.534 Å, α = 73.43 °, β = 88.87 °, γ = 61.08 °
Ca ×1 at 0.9868 0.0224 0.9970; neighbours 4 O at 2.16–2.21 Å
Ca ×1 at 0.4813 0.0383 0.4927; neighbours 4 O at 2.17–2.24 Å
Ca ×1 at 0.0688 0.8787 0.6890; neighbours 6 O at 2.25–2.28 Å
Ca ×1 at 0.5613 0.8673 0.1877; neighbours 6 O at 2.25–2.28 Å
Mn ×1 at 0.0619 0.3672 0.1853; neighbours 6 O at 1.90–2.27 Å
Mn ×1 at 0.8105 0.3699 0.4375; neighbours 6 O at 1.92–2.32 Å
Mn ×1 at 0.5661 0.3655 0.1872; neighbours 6 O at 1.91–2.30 Å
Mn ×1 at 0.6492 0.7236 0.8814; neighbours 4 O at 2.05–2.21 Å
Mn ×1 at 0.1407 0.7122 0.3819; neighbours 4 O at 2.03–2.10 Å
Mn ×1 at 0.5662 0.3826 0.6901; neighbours 6 O at 1.86–2.04 Å
Mn ×1 at 0.3179 0.3784 0.9385; neighbours 6 O at 1.85–2.05 Å
Mn ×1 at 0.0525 0.3890 0.6860; neighbours 6 O at 1.91–2.42 Å
O ×1 at 0.4628 0.1476 0.8201; neighbours 4 Mn at 2.04–2.42 Å
O ×1 at 0.9395 0.1024 0.3135; neighbours 4 Mn at 2.03–2.25 Å
O ×1 at 0.6540 0.6126 0.5812; neighbours 3 Mn at 1.86–2.32 Å, 1 Ca at 2.24 Å
O ×1 at 0.2003 0.6017 0.0382; neighbours 3 Mn at 1.85–2.30 Å, 1 Ca at 2.21 Å
O ×1 at 0.4470 0.5761 0.8162; neighbours 3 Mn at 1.95–2.09 Å, 1 Ca at 2.28 Å
O ×1 at 0.9403 0.5659 0.3128; neighbours 3 Mn at 1.96–2.10 Å, 1 Ca at 2.27 Å
O ×1 at 0.2233 0.5646 0.5902; neighbours 3 Mn at 1.94–2.09 Å, 1 Ca at 2.28 Å
O ×1 at 0.7225 0.5582 0.0854; neighbours 3 Mn at 1.96–2.05 Å, 1 Ca at 2.28 Å
O ×1 at 0.9964 0.5666 0.8176; neighbours 3 Mn at 1.94–2.06 Å, 1 Ca at 2.27 Å
O ×1 at 0.4894 0.5537 0.3169; neighbours 3 Mn at 1.96–2.08 Å, 1 Ca at 2.28 Å
O ×1 at 0.1144 0.2061 0.5602; neighbours 2 Mn at 1.91 Å, 2 Ca at 2.18–2.25 Å
O ×1 at 0.6189 0.1888 0.0581; neighbours 2 Mn at 1.88–1.92 Å, 2 Ca at 2.16–2.27 Å
O ×1 at 0.8983 0.2002 0.7817; neighbours 2 Mn at 1.89–1.92 Å, 2 Ca at 2.17–2.27 Å
O ×1 at 0.3954 0.1912 0.2763; neighbours 2 Mn at 1.90 Å, 2 Ca at 2.17–2.25 Å
O ×1 at 0.6871 0.1864 0.5717; neighbours 2 Mn at 1.89–1.94 Å, 2 Ca at 2.18–2.26 Å
O ×1 at 0.1971 0.1831 0.0556; neighbours 2 Mn at 1.88–1.95 Å, 2 Ca at 2.17–2.26 Å
Volume 84.1 Å³ per formula unit, formation energy -2.367 eV/atom

### CaMnO2
Space group Fd-3m (No. 227), 64 atoms in the conventional cell, origin choice 2
Cell: a = 9.195 Å
Ca ×16 at 0.0000 0.0000 0.5000; neighbours 6 O at 2.34 Å
Mn ×16 at 0.7500 0.2500 0.5000; neighbours 6 O at 2.26 Å
O ×32 at 0.7545 0.2545 0.2545; neighbours 3 Mn at 2.26 Å, 3 Ca at 2.34 Å
Volume 48.6 Å³ per formula unit, formation energy -2.653 eV/atom

### CaMn4O8
Space group P-1 (No. 2), 13 atoms in the conventional cell
Cell: a = 5.676 Å, b = 5.810 Å, c = 5.836 Å, α = 89.50 °, β = 62.25 °, γ = 74.46 °
Ca ×1 at 0.5000 0.0000 0.5000; neighbours 6 O at 2.33–2.39 Å
Mn ×2 at 0.0093 0.4759 0.2451; neighbours 6 O at 1.88–2.21 Å
Mn ×2 at 0.4993 0.5013 0.7539; neighbours 6 O at 1.89–1.96 Å
O ×2 at 0.2551 0.3079 0.3633; neighbours 3 Mn at 1.88–2.21 Å, 1 Ca at 2.33 Å
O ×2 at 0.2476 0.3176 0.8482; neighbours 3 Mn at 1.89–2.12 Å, 1 Ca at 2.35 Å
O ×2 at 0.7229 0.3337 0.8973; neighbours 3 Mn at 1.89–1.98 Å
O ×2 at 0.7159 0.3150 0.4038; neighbours 3 Mn at 1.95–1.97 Å, 1 Ca at 2.39 Å
Volume 162.6 Å³ per formula unit, formation energy -2.163 eV/atom

### Ca4Mn4O11
Space group P2_1 (No. 4), 38 atoms in the conventional cell
Cell: a = 7.440 Å, b = 5.355 Å, c = 10.569 Å, β = 90.20 °
Ca ×2 at 0.0138 0.5316 0.1150; neighbours 10 O at 2.32–3.09 Å
Ca ×2 at 0.9998 0.0520 0.3816; neighbours 10 O at 2.31–3.05 Å
Ca ×2 at 0.4903 0.9878 0.3825; neighbours 11 O at 2.30–3.14 Å
Ca ×2 at 0.5100 0.9432 0.8775; neighbours 9 O at 2.33–2.95 Å
Mn ×2 at 0.2455 0.9942 0.1271; neighbours 6 O at 1.84–1.93 Å
Mn ×2 at 0.7510 0.0110 0.1238; neighbours 5 O at 1.88–1.95 Å
Mn ×2 at 0.7506 0.4977 0.3802; neighbours 5 O at 1.88–1.98 Å
Mn ×2 at 0.2455 0.5091 0.3694; neighbours 6 O at 1.83–1.98 Å
O ×2 at 0.9946 0.9710 0.1668; neighbours 2 Mn at 1.88–1.92 Å, 4 Ca at 2.31–3.06 Å
O ×2 at 0.2817 0.2112 0.2686; neighbours 2 Mn at 1.91–1.94 Å, 4 Ca at 2.30–3.09 Å
O ×2 at 0.7076 0.2207 0.2672; neighbours 2 Mn at 1.91–1.93 Å, 3 Ca at 2.38–2.64 Å
O ×2 at 0.2821 0.6991 0.2230; neighbours 2 Mn at 1.87–1.90 Å, 3 Ca at 2.33–2.76 Å
O ×2 at 0.9952 0.4906 0.3339; neighbours 2 Mn at 1.89–1.90 Å, 4 Ca at 2.33–3.05 Å
O ×2 at 0.5008 0.5392 0.3968; neighbours 2 Mn at 1.88–1.93 Å, 4 Ca at 2.35–2.96 Å
O ×2 at 0.2195 0.2992 0.5227; neighbours 2 Mn at 1.93–1.98 Å, 4 Ca at 2.35–3.01 Å
O ×2 at 0.7869 0.2851 0.5314; neighbours 2 Mn at 1.83–1.98 Å, 4 Ca at 2.32–3.14 Å
O ×2 at 0.4998 0.4868 0.9020; neighbours 2 Mn at 1.89–1.92 Å, 4 Ca at 2.34–3.01 Å
O ×2 at 0.2187 0.2745 0.0133; neighbours 2 Mn at 1.93 Å, 3 Ca at 2.32–2.55 Å
O ×2 at 0.7900 0.2994 0.0141; neighbours 2 Mn at 1.84–1.95 Å, 3 Ca at 2.33–2.63 Å
Volume 210.6 Å³ per formula unit, formation energy -2.554 eV/atom